# Relaxed crystal structures (computed, ±0.05 eV per atom)

### Li3Ca
Space group Fm-3m (No. 225), 16 atoms in the conventional cell
Cell: a = 7.531 Å
Li ×8; neighbours 4 Ca at 3.26 Å
Li ×4; neighbours 6 Ca at 3.77 Å
Ca ×4; neighbours 14 Li at 3.26–3.77 Å
Volume 106.8 Å³ per formula unit, formation energy 0.17 eV per formula unit

### NaEuHfSbO6
Space group F-43m (No. 216), 40 atoms in the conventional cell
Cell: a = 8.001 Å
Na ×4; neighbours 12 O at 2.83 Å
Eu ×4; neighbours 12 O at 2.83 Å
Hf ×4; neighbours 6 O at 2.05 Å
Sb ×4; neighbours 6 O at 1.95 Å
O ×24; neighbours 1 Sb at 1.95 Å, 1 Hf at 2.05 Å, 2 Eu at 2.83 Å, 2 Na at 2.83 Å
Volume 128.1 Å³ per formula unit, formation energy -27.86 eV per formula unit

* * *

# Relaxed crystal structures (±0.05 eV/atom)

### PdSeO3
Space group P2_1/m (No. 11), 10 atoms in the conventional cell
Cell: a = 3.875 Å, b = 6.402 Å, c = 6.107 Å, β = 96.63 °
Pd ×2; neighbours 4 O at 2.01 Å
Se ×2; neighbours 3 O at 1.68–1.79 Å
O ×4; neighbours 1 Se at 1.68 Å, 1 Pd at 2.01 Å
O ×2; neighbours 1 Se at 1.79 Å, 2 Pd at 2.01 Å
Volume 75.3 Å³ per formula unit, formation energy -0.742 eV/atom

### Na26Cd141
Space group P6/mmm (No. 191), 167 atoms in the conventional cell
Cell: a = 21.095 Å, c = 9.563 Å
Na ×6; neighbours 16 Cd at 3.26–3.80 Å
Na ×12; neighbours 15 Cd at 3.31–3.84 Å, 1 Na at 3.67 Å
Na ×6; neighbours 17 Cd at 3.24–3.69 Å
Na ×2; neighbours 13 Cd at 3.09–3.57 Å, 1 Na at 3.39 Å
Cd ×12; neighbours 9 Cd at 2.90–3.18 Å, 3 Na at 3.26–3.33 Å
Cd ×12; neighbours 8 Cd at 2.87–3.46 Å, 3 Na at 3.38–3.51 Å
Cd ×12; neighbours 9 Cd at 2.87–3.17 Å, 3 Na at 3.31–3.32 Å
Cd ×6; neighbours 9 Cd at 2.87–3.37 Å, 4 Na at 3.24–3.57 Å
Cd ×6; neighbours 8 Cd at 2.87–3.14 Å, 2 Na at 3.57 Å
Cd ×24; neighbours 9 Cd at 2.91–3.44 Å, 3 Na at 3.29–3.48 Å
Cd ×12; neighbours 8 Cd at 2.91–3.44 Å, 3 Na at 3.32–3.44 Å
Cd ×6; neighbours 10 Cd at 2.85–3.05 Å, 2 Na at 3.80 Å
Cd ×6; neighbours 9 Cd at 2.88–3.04 Å, 2 Na at 3.44 Å
Cd ×12; neighbours 8 Cd at 2.85–3.21 Å, 3 Na at 3.29–3.61 Å
Cd ×12; neighbours 9 Cd at 2.90–3.18 Å, 3 Na at 3.36–3.39 Å
Cd ×6; neighbours 10 Cd at 2.94–3.26 Å, 2 Na at 3.84 Å
Cd ×6; neighbours 10 Cd at 2.95–3.26 Å, 2 Na at 3.69 Å
Cd ×6; neighbours 8 Cd at 2.88–2.94 Å, 4 Na at 3.44 Å
Cd ×2; neighbours 6 Cd at 3.00 Å, 3 Na at 3.31 Å
Cd ×1; neighbours 6 Cd at 2.91 Å, 2 Na at 3.09 Å
Volume 3685.6 Å³ per formula unit, formation energy -0.071 eV/atom

### Li9Co5Mn2O16
Space group C2/m (No. 12), 64 atoms in the conventional cell
Cell: a = 9.874 Å, b = 11.219 Å, c = 4.861 Å, β = 108.94 °
Li ×8; neighbours 6 O at 2.05–2.14 Å
Li ×4; neighbours 6 O at 1.99–2.12 Å
Li ×4; neighbours 6 O at 1.98–2.10 Å
Li ×2; neighbours 6 O at 2.02 Å
Mn ×4; neighbours 6 O at 1.89–1.93 Å, 1 Mn at 2.79 Å
Co ×2; neighbours 6 O at 1.91 Å
Co ×4; neighbours 6 O at 1.91 Å
Co ×4; neighbours 6 O at 1.91–1.93 Å
O ×8; neighbours 2 Co at 1.91–1.93 Å, 1 Mn at 1.93 Å, 3 Li at 2.08–2.10 Å
O ×8; neighbours 3 Co at 1.91 Å, 3 Li at 2.10–2.14 Å
O ×4; neighbours 2 Mn at 1.90 Å, 4 Li at 1.99–2.09 Å
O ×8; neighbours 1 Mn at 1.89 Å, 1 Co at 1.91 Å, 4 Li at 1.98–2.06 Å
O ×4; neighbours 3 Co at 1.91 Å, 3 Li at 2.06–2.08 Å
Volume 254.7 Å³ per formula unit, formation energy -1.924 eV/atom

### KSmEuWO6
Space group P4_2 (No. 77), 40 atoms in the conventional cell
Cell: a = 8.321 Å, c = 8.233 Å
K ×2; neighbours 12 O at 2.72–3.19 Å
K ×2; neighbours 12 O at 2.71–3.21 Å
Sm ×4; neighbours 6 O at 2.23–2.35 Å
Eu ×2; neighbours 8 O at 2.49–2.80 Å
Eu ×2; neighbours 8 O at 2.67–2.70 Å
W ×4; neighbours 6 O at 1.89–1.96 Å
O ×4; neighbours 1 W at 1.90 Å, 1 Sm at 2.28 Å, 1 Eu at 2.69 Å, 2 K at 2.72–3.19 Å
O ×4; neighbours 1 W at 1.95 Å, 1 Sm at 2.28 Å, 2 Eu at 2.69–2.80 Å, 2 K at 2.79–3.18 Å
O ×4; neighbours 1 W at 1.90 Å, 1 Sm at 2.29 Å, 1 Eu at 2.70 Å, 2 K at 2.71–3.17 Å
O ×4; neighbours 1 W at 1.96 Å, 1 Sm at 2.29 Å, 2 Eu at 2.67–2.79 Å, 2 K at 2.80–3.21 Å
O ×4; neighbours 1 W at 1.95 Å, 1 Sm at 2.23 Å, 1 Eu at 2.49 Å, 2 K at 2.98 Å
O ×4; neighbours 1 W at 1.89 Å, 1 Sm at 2.35 Å, 1 Eu at 2.58 Å, 2 K at 2.97 Å
Volume 142.5 Å³ per formula unit, formation energy -2.910 eV/atom
Same arrangement of atoms: KCeEuWO6, KSmEuSbO6, BaPrEuNbO6, KSrLaWO6